Relaxed crystal structures (computed, ±0.05 eV/atom)

LiMn2F6
Space group C2/m (No. 12), 36 atoms in the conventional cell
Cell: a = 6.746 Å, b = 6.423 Å, c = 9.519 Å, β = 93.15 °
Li ×2 at 0.5000 0.5000 0.0000; neighbours 6 F at 2.02–2.08 Å
Li ×2 at 0.0000 0.5000 0.5000; neighbours 6 F at 1.89–2.31 Å
Mn ×4 at 0.9936 0.5000 0.1649; neighbours 6 F at 1.85–2.21 Å
Mn ×4 at 0.5066 0.5000 0.3348; neighbours 6 F at 2.04–2.15 Å
F ×4 at 0.8088 0.5000 0.0121; neighbours 2 Mn at 1.86–2.21 Å, 1 Li at 2.08 Å
F ×8 at 0.9994 0.7905 0.1583; neighbours 2 Mn at 1.87–2.15 Å, 1 Li at 2.02 Å
F ×4 at 0.8083 0.5000 0.3248; neighbours 2 Mn at 2.02–2.04 Å, 1 Li at 2.05 Å
F ×4 at 0.1928 0.5000 0.3063; neighbours 2 Mn at 1.85–2.12 Å, 1 Li at 2.31 Å
F ×4 at 0.0000 0.7936 0.5000; neighbours 1 Li at 1.89 Å, 2 Mn at 2.06 Å
Volume 103.0 Å³ per formula unit, formation energy -2.929 eV/atom

---

NbO2F
Space group Amm2 (No. 38), 8 atoms in the conventional cell
Cell: a = 4.044 Å, b = 5.473 Å, c = 5.550 Å
Nb ×2 at 0.0000 0.5000 0.4653; neighbours 4 O at 1.79–2.13 Å, 2 F at 2.04 Å
O ×4 at 0.0000 0.2520 0.7607; neighbours 2 Nb at 1.79–2.13 Å
F ×2 at 0.5000 0.5000 0.5127; neighbours 2 Nb at 2.04 Å
Volume 61.4 Å³ per formula unit, formation energy -2.877 eV/atom

---

Pt5HgP
Space group P4/mmm (No. 123), 7 atoms in the conventional cell
Cell: a = 3.919 Å, c = 7.056 Å
Hg ×1 at 0.5000 0.5000 0.0000; neighbours 12 Pt at 2.77–2.89 Å
P ×1 at 0.0000 0.0000 0.5000; neighbours 8 Pt at 2.41 Å
Pt ×4 at 0.0000 0.5000 0.3006; neighbours 2 P at 2.41 Å, 7 Pt at 2.77–2.89 Å, 2 Hg at 2.89 Å
Pt ×1 at 0.0000 0.0000 0.0000; neighbours 4 Hg at 2.77 Å, 8 Pt at 2.89 Å
Volume 108.4 Å³ per formula unit, formation energy -0.217 eV/atom
Same arrangement of atoms: Pt5SiSn, Pt5AlAs, Pt5GaP, MgPt5As